Crystal structure (computed, machine-learned potential, ±0.05 eV per atom)

Hg3Bi
Space group Pm-3m (No. 221), 4 atoms in the conventional cell
Cell: a = 4.636 Å
Hg ×3 at 0.5000 0.0000 0.0000; neighbours 4 Bi at 3.28 Å, 8 Hg at 3.28 Å
Bi ×1 at 0.5000 0.5000 0.5000; neighbours 12 Hg at 3.28 Å
Volume 99.6 Å³ per formula unit, formation energy 0.29 eV per formula unit